Crystal structures (calculated, ±0.05 eV per atom)

### IrSe
Space group P6_3mc (No. 186), 4 atoms in the conventional cell
Cell: a = 3.424 Å, c = 7.586 Å
Ir ×2 at 0.3333 0.6667 0.0227; neighbours 4 Se at 2.36–2.50 Å
Se ×2 at 0.3333 0.6667 0.3523; neighbours 4 Ir at 2.36–2.50 Å
Volume 38.5 Å³ per formula unit, formation energy 0.67 eV per formula unit
Same arrangement of atoms: RhS, PdN, CrCl, RhBr

### Rb2Pb4O7
Space group P-1 (No. 2), 26 atoms in the conventional cell
Cell: a = 6.610 Å, b = 7.316 Å, c = 10.245 Å, α = 101.70 °, β = 99.25 °, γ = 90.00 °
Rb ×2 at 0.9191 0.1682 0.6832; neighbours 7 O at 2.77–3.61 Å
Rb ×2 at 0.4223 0.1693 0.6848; neighbours 7 O at 2.78–3.58 Å
Pb ×2 at 0.9043 0.6502 0.6248; neighbours 6 O at 2.12–2.25 Å
Pb ×2 at 0.4081 0.6499 0.6255; neighbours 6 O at 2.12–2.25 Å
Pb ×2 at 0.7438 0.6086 0.9735; neighbours 3 O at 2.14–2.26 Å
Pb ×2 at 0.2350 0.8431 0.9406; neighbours 3 O at 2.14–2.24 Å
O ×2 at 0.6498 0.4382 0.5975; neighbours 3 Pb at 2.22–2.24 Å, 2 Rb at 2.84 Å
O ×2 at 0.1486 0.4385 0.5970; neighbours 3 Pb at 2.20–2.25 Å, 2 Rb at 2.85 Å
O ×2 at 0.6541 0.8379 0.6192; neighbours 2 Pb at 2.15 Å, 3 Rb at 2.88–3.06 Å
O ×2 at 0.1586 0.8396 0.6329; neighbours 2 Pb at 2.16 Å, 3 Rb at 2.88–3.19 Å
O ×2 at 0.9625 0.6593 0.8360; neighbours 3 Pb at 2.12–2.25 Å, 1 Rb at 3.61 Å
O ×2 at 0.4547 0.6572 0.8363; neighbours 3 Pb at 2.12–2.26 Å, 1 Rb at 3.58 Å
O ×2 at 0.7278 0.3123 0.9021; neighbours 2 Pb at 2.14 Å, 2 Rb at 2.77 Å
Volume 239.3 Å³ per formula unit, formation energy -16.19 eV per formula unit

### CaGa4O7
Space group C2/c (No. 15), 48 atoms in the conventional cell
Cell: a = 13.066 Å, b = 9.097 Å, c = 5.602 Å, β = 104.70 °
Ca ×4 at 0.0000 0.7077 0.7500; neighbours 5 O at 2.31–2.34 Å
Ga ×8 at 0.1599 0.4149 0.8130; neighbours 4 O at 1.82–1.87 Å
Ga ×8 at 0.6213 0.5636 0.7453; neighbours 4 O at 1.80–1.87 Å
O ×4 at 0.0000 0.0352 0.2500; neighbours 2 Ga at 1.83 Å, 1 Ca at 2.34 Å
O ×8 at 0.1138 0.2500 0.6356; neighbours 2 Ga at 1.80–1.82 Å, 1 Ca at 2.32 Å
O ×8 at 0.8859 0.5660 0.9065; neighbours 2 Ga at 1.83 Å, 1 Ca at 2.31 Å
O ×8 at 0.6930 0.4386 0.5802; neighbours 3 Ga at 1.86 Å
Volume 161.0 Å³ per formula unit, formation energy -29.70 eV per formula unit

### La12Mn11O36
Space group P2_1/c (No. 14), 118 atoms in the conventional cell
Cell: a = 7.757 Å, b = 23.070 Å, c = 11.026 Å, β = 134.33 °
La ×4 at 0.0219 0.5812 0.2643; neighbours 12 O at 2.40–3.26 Å
La ×4 at 0.0247 0.2507 0.2641; neighbours 12 O at 2.43–3.25 Å
La ×4 at 0.0711 0.9211 0.2902; neighbours 12 O at 2.42–3.40 Å
La ×4 at 0.4620 0.4193 0.2260; neighbours 12 O at 2.40–3.26 Å
La ×4 at 0.4635 0.0802 0.2427; neighbours 12 O at 2.38–3.30 Å
La ×4 at 0.4762 0.7491 0.2413; neighbours 12 O at 2.41–3.24 Å
Mn ×2 at 0.0000 0.5000 0.0000; neighbours 6 O at 1.86–1.93 Å
Mn ×4 at 0.9933 0.1664 0.9957; neighbours 6 O at 1.89–2.08 Å
Mn ×4 at 0.0059 0.6664 0.0026; neighbours 6 O at 1.89–2.05 Å
Mn ×2 at 0.0000 0.0000 0.0000; neighbours 6 O at 1.85–2.05 Å
Mn ×4 at 0.4944 0.3358 0.4970; neighbours 6 O at 1.93–2.12 Å
Mn ×2 at 0.5000 0.5000 0.5000; neighbours 6 O at 1.91–2.12 Å
Mn ×4 at 0.4903 0.1683 0.4958; neighbours 6 O at 1.82–1.98 Å
O ×4 at 0.9911 0.5818 0.0322; neighbours 2 Mn at 1.93–2.00 Å, 4 La at 2.40–3.13 Å
O ×4 at 0.9817 0.2477 0.0238; neighbours 2 Mn at 1.92–2.01 Å, 4 La at 2.43–3.11 Å
O ×4 at 0.9939 0.9139 0.0307; neighbours 2 Mn at 1.89–2.02 Å, 4 La at 2.49–3.09 Å
O ×4 at 0.1984 0.3467 0.2328; neighbours 2 Mn at 1.89–2.12 Å, 4 La at 2.58–3.24 Å
O ×4 at 0.1974 0.4869 0.2375; neighbours 2 Mn at 1.92–2.12 Å, 4 La at 2.42–3.29 Å
O ×4 at 0.2213 0.1581 0.2554; neighbours 2 Mn at 1.92–2.07 Å, 4 La at 2.49–3.13 Å
O ×4 at 0.2006 0.0101 0.2311; neighbours 1 Mn at 1.85 Å, 4 La at 2.41–3.12 Å
O ×4 at 0.2402 0.8206 0.2647; neighbours 2 Mn at 1.92–2.08 Å, 4 La at 2.45–3.19 Å
O ×4 at 0.2130 0.6794 0.2392; neighbours 2 Mn at 1.90–2.12 Å, 4 La at 2.45–3.30 Å
O ×4 at 0.2748 0.3209 0.5241; neighbours 2 Mn at 1.95–2.00 Å, 4 La at 2.46–3.40 Å
O ×4 at 0.2727 0.9890 0.5390; neighbours 1 Mn at 1.86 Å, 4 La at 2.38–3.20 Å
O ×4 at 0.2878 0.6530 0.5319; neighbours 2 Mn at 1.94–2.00 Å, 4 La at 2.54–3.25 Å
O ×4 at 0.2961 0.5121 0.5367; neighbours 2 Mn at 1.91–2.05 Å, 4 La at 2.45–3.34 Å
O ×4 at 0.2986 0.8439 0.5360; neighbours 2 Mn at 1.92–2.04 Å, 4 La at 2.48–3.20 Å
O ×4 at 0.2809 0.1816 0.5260; neighbours 2 Mn at 1.90–2.05 Å, 4 La at 2.44–3.26 Å
O ×4 at 0.4854 0.2525 0.4576; neighbours 2 Mn at 1.96–1.98 Å, 4 La at 2.41–3.12 Å
O ×4 at 0.4814 0.5830 0.4517; neighbours 2 Mn at 1.93–1.97 Å, 4 La at 2.46–3.32 Å
O ×4 at 0.5122 0.9093 0.4779; neighbours 1 Mn at 1.82 Å, 4 La at 2.40–2.96 Å
Volume 705.6 Å³ per formula unit, formation energy -176.25 eV per formula unit

### Li2MnFeP2O8
Space group Pmn2_1 (No. 31), 28 atoms in the conventional cell
Cell: a = 6.012 Å, b = 10.317 Å, c = 4.683 Å
Li ×4 at 0.7503 0.7538 0.9993; neighbours 6 O at 2.07–2.19 Å
Mn ×2 at 0.5000 0.4692 0.0234; neighbours 6 O at 2.11–2.25 Å
Fe ×2 at 0.5000 0.9694 0.4692; neighbours 6 O at 2.06–2.24 Å
P ×2 at 0.5000 0.6608 0.5875; neighbours 4 O at 1.52–1.55 Å
P ×2 at 0.5000 0.1542 0.9142; neighbours 4 O at 1.52–1.55 Å
O ×2 at 0.0000 0.7084 0.2880; neighbours 1 P at 1.54 Å, 2 Li at 2.07 Å, 1 Mn at 2.14 Å
O ×2 at 0.5000 0.6567 0.2635; neighbours 1 P at 1.52 Å, 2 Li at 2.19 Å, 1 Mn at 2.24 Å
O ×2 at 0.0000 0.2011 0.2103; neighbours 1 P at 1.54 Å, 2 Li at 2.08 Å, 1 Fe at 2.09 Å
O ×2 at 0.5000 0.1525 0.2387; neighbours 1 P at 1.52 Å, 2 Li at 2.16 Å, 1 Fe at 2.18 Å
O ×4 at 0.7028 0.5905 0.7220; neighbours 1 P at 1.55 Å, 2 Mn at 2.11–2.25 Å, 1 Li at 2.15 Å
O ×4 at 0.7033 0.0836 0.7812; neighbours 1 P at 1.55 Å, 2 Fe at 2.06–2.24 Å, 1 Li at 2.15 Å
Volume 145.2 Å³ per formula unit, formation energy -34.82 eV per formula unit

### LiBi2P3O12
Space group P-1 (No. 2), 36 atoms in the conventional cell
Cell: a = 8.033 Å, b = 8.241 Å, c = 8.462 Å, α = 79.20 °, β = 68.52 °, γ = 86.52 °
Li ×2 at 0.9781 0.8778 0.9215; neighbours 4 O at 1.85–2.05 Å
Bi ×2 at 0.2661 0.5427 0.4389; neighbours 8 O at 2.13–2.87 Å
Bi ×2 at 0.3797 0.0463 0.3351; neighbours 7 O at 2.17–2.77 Å
P ×2 at 0.6380 0.6949 0.0396; neighbours 3 O at 1.52–1.77 Å
P ×2 at 0.6689 0.2774 0.2665; neighbours 4 O at 1.47–1.59 Å
P ×2 at 0.0693 0.2186 0.6734; neighbours 4 O at 1.48–1.61 Å
O ×2 at 0.9645 0.5940 0.3383; neighbours 1 P at 1.54 Å, 2 Bi at 2.27–2.83 Å
O ×2 at 0.4237 0.7542 0.1278; neighbours 1 O at 1.54 Å, 1 P at 1.69 Å, 1 Bi at 2.77 Å
O ×2 at 0.4825 0.7138 0.8084; neighbours 1 P at 1.56 Å, 1 Bi at 2.23 Å
O ×2 at 0.7382 0.8425 0.9103; neighbours 1 P at 1.52 Å, 1 Li at 2.00 Å, 1 Bi at 2.58 Å
O ×2 at 0.0951 0.8588 0.3547; neighbours 1 O at 1.47 Å, 1 P at 1.61 Å, 1 Bi at 2.77 Å
O ×2 at 0.2391 0.2106 0.5131; neighbours 1 P at 1.54 Å, 2 Bi at 2.17–2.69 Å
O ×2 at 0.6208 0.4154 0.3808; neighbours 1 P at 1.57 Å, 2 Bi at 2.13–2.87 Å
O ×2 at 0.5355 0.7619 0.2399; neighbours 1 O at 1.54 Å, 1 P at 1.77 Å, 2 Bi at 2.71–2.73 Å
O ×2 at 0.6170 0.1041 0.3915; neighbours 1 P at 1.59 Å, 2 Bi at 2.22–2.42 Å
O ×2 at 0.8551 0.2857 0.1447; neighbours 1 P at 1.47 Å, 1 Li at 1.85 Å
O ×2 at 0.8797 0.2348 0.4904; neighbours 1 O at 1.47 Å, 1 Bi at 2.18 Å
O ×2 at 0.0690 0.1168 0.8372; neighbours 1 P at 1.48 Å, 2 Li at 1.94–2.05 Å
Volume 256.0 Å³ per formula unit, formation energy -29.83 eV per formula unit

### ZrNiBi
Space group F-43m (No. 216), 12 atoms in the conventional cell
Cell: a = 6.190 Å
Zr ×4 at 0.0000 0.0000 0.0000; neighbours 4 Ni at 2.68 Å, 6 Bi at 3.09 Å
Ni ×4 at 0.2500 0.7500 0.7500; neighbours 4 Bi at 2.68 Å, 4 Zr at 2.68 Å
Bi ×4 at 0.5000 0.0000 0.0000; neighbours 4 Ni at 2.68 Å, 6 Zr at 3.09 Å
Volume 59.3 Å³ per formula unit, formation energy -1.24 eV per formula unit
Same arrangement of atoms: CaBeHf, LiInGe, MnRhSb, ScRhTe

### NiTa8Se8
Space group Pnma (No. 62), 68 atoms in the conventional cell
Cell: a = 22.368 Å, b = 3.450 Å, c = 16.789 Å
Ta ×4 at 0.4547 0.2500 0.5410; neighbours 4 Se at 2.61–2.70 Å
Ta ×4 at 0.8327 0.2500 0.7098; neighbours 4 Se at 2.61–2.76 Å
Ta ×4 at 0.2457 0.7500 0.5517; neighbours 6 Se at 2.59–2.74 Å
Ta ×4 at 0.0542 0.2500 0.6957; neighbours 5 Se at 2.58–3.04 Å
Ta ×4 at 0.3760 0.7500 0.6567; neighbours 2 Ni at 2.49 Å, 3 Se at 2.59–2.65 Å
Ta ×4 at 0.0575 0.2500 0.3183; neighbours 2 Ni at 2.52 Å, 3 Se at 2.56–2.63 Å
Ta ×4 at 0.8159 0.7500 0.5617; neighbours 5 Se at 2.58–2.60 Å
Ta ×4 at 0.9812 0.2500 0.1643; neighbours 2 Ni at 2.49 Å, 3 Se at 2.58–2.64 Å
Ni ×4 at 0.0542 0.7500 0.2091; neighbours 6 Ta at 2.49–2.52 Å
Se ×4 at 0.1646 0.2500 0.5903; neighbours 4 Ta at 2.59–3.04 Å
Se ×4 at 0.2322 0.2500 0.2121; neighbours 4 Ta at 2.59–2.74 Å
Se ×4 at 0.2368 0.2500 0.8938; neighbours 4 Ta at 2.58–2.76 Å
Se ×4 at 0.4267 0.7500 0.4304; neighbours 5 Ta at 2.61–2.70 Å
Se ×4 at 0.6631 0.7500 0.4513; neighbours 5 Ta at 2.64–2.67 Å
Se ×4 at 0.5315 0.7500 0.9142; neighbours 3 Ta at 2.56–2.58 Å
Se ×4 at 0.5978 0.7500 0.0761; neighbours 5 Ta at 2.60–2.73 Å
Se ×4 at 0.6218 0.7500 0.7332; neighbours 3 Ta at 2.58 Å
Volume 323.9 Å³ per formula unit, formation energy -13.38 eV per formula unit